## Crystal structures (calculated, ±0.7 kcal/mol per atom)

### MgMn6O8F4
Space group P1 (No. 1), 19 atoms in the conventional cell
Cell: a = 5.207 Å, b = 5.562 Å, c = 7.412 Å, α = 82.42 °, β = 89.06 °, γ = 87.32 °
Mg ×1 at 0.4997 0.1932 0.8357; neighbours 4 O at 1.94–2.15 Å, 2 F at 1.95–2.01 Å
Mn ×1 at 0.5181 0.6173 0.0753; neighbours 3 O at 1.80–1.86 Å, 1 F at 2.23 Å
Mn ×1 at 0.5087 0.8156 0.6426; neighbours 4 O at 1.88–2.32 Å, 2 F at 1.92–2.21 Å, 1 Mn at 2.80 Å
Mn ×1 at 0.5140 0.1818 0.3454; neighbours 4 O at 1.86–2.16 Å, 2 F at 2.01–2.54 Å, 1 Mn at 2.80 Å
Mn ×1 at 0.0075 0.3088 0.6486; neighbours 4 O at 1.87–2.15 Å, 2 F at 1.98–2.28 Å, 1 Mn at 2.78 Å
Mn ×1 at 0.9867 0.6539 0.3266; neighbours 4 O at 1.82–2.12 Å, 2 F at 1.99–2.11 Å
Mn ×1 at 0.0154 0.9860 0.9681; neighbours 4 O at 1.86–2.12 Å, 2 F at 2.01–2.55 Å, 1 Mn at 2.78 Å
O ×1 at 0.8389 0.3732 0.4196; neighbours 3 Mn at 1.82–2.16 Å
O ×1 at 0.8252 0.0356 0.7533; neighbours 3 Mn at 1.87–2.32 Å, 1 Mg at 2.00 Å
O ×1 at 0.8441 0.7101 0.0705; neighbours 3 Mn at 1.80–2.03 Å
O ×1 at 0.6664 0.8615 0.4108; neighbours 3 Mn at 1.88–2.12 Å
O ×1 at 0.3612 0.1295 0.5755; neighbours 3 Mn at 1.86–2.15 Å, 1 Mg at 2.15 Å
O ×1 at 0.3086 0.4720 0.2610; neighbours 3 Mn at 1.86–2.00 Å
O ×1 at 0.3761 0.8384 0.8906; neighbours 3 Mn at 1.85–2.12 Å, 1 Mg at 2.09 Å
O ×1 at 0.1436 0.2866 0.8825; neighbours 2 Mn at 1.86 Å, 1 Mg at 1.94 Å
F ×1 at 0.6326 0.2254 0.0839; neighbours 1 Mg at 2.01 Å, 3 Mn at 2.01–2.55 Å
F ×1 at 0.6476 0.5031 0.7469; neighbours 2 Mn at 1.92–2.28 Å, 1 Mg at 1.95 Å
F ×1 at 0.1600 0.6284 0.5843; neighbours 3 Mn at 1.98–2.21 Å
F ×1 at 0.1595 0.9532 0.2206; neighbours 3 Mn at 1.99–2.54 Å
Volume 212.5 Å³ per formula unit, formation energy -988 kcal/mol

### MgMn6O10F2
Space group P1 (No. 1), 19 atoms in the conventional cell
Cell: a = 4.962 Å, b = 5.514 Å, c = 7.359 Å, α = 81.81 °, β = 84.14 °, γ = 82.17 °
Mg ×1 at 0.4933 0.8423 0.1613; neighbours 1 F at 1.91 Å, 5 O at 1.92–2.11 Å
Mn ×1 at 0.4497 0.4561 0.9723; neighbours 5 O at 1.88–2.05 Å
Mn ×1 at 0.5104 0.8431 0.6644; neighbours 5 O at 1.89–2.36 Å, 1 F at 2.34 Å
Mn ×1 at 0.5600 0.2196 0.3527; neighbours 5 O at 1.89–2.04 Å
Mn ×1 at 0.9951 0.3250 0.6655; neighbours 5 O at 1.80–1.92 Å, 1 F at 1.98 Å, 1 Mn at 2.71 Å
Mn ×1 at 0.0061 0.6739 0.3384; neighbours 4 O at 1.88–1.98 Å, 2 F at 2.07–2.21 Å
Mn ×1 at 0.9995 0.0113 0.9844; neighbours 5 O at 1.78–1.94 Å, 1 F at 1.98 Å, 1 Mn at 2.71 Å
O ×1 at 0.8687 0.3768 0.4340; neighbours 3 Mn at 1.85–2.04 Å
O ×1 at 0.8587 0.0408 0.7548; neighbours 3 Mn at 1.80–2.36 Å
O ×1 at 0.6535 0.1658 0.0884; neighbours 3 Mn at 1.91–2.01 Å, 1 Mg at 2.03 Å
O ×1 at 0.6707 0.5182 0.7522; neighbours 3 Mn at 1.88–1.91 Å
O ×1 at 0.6578 0.8646 0.4098; neighbours 3 Mn at 1.93–1.96 Å, 1 Mg at 2.10 Å
O ×1 at 0.3393 0.1604 0.5762; neighbours 3 Mn at 1.89–1.92 Å
O ×1 at 0.3548 0.5079 0.2330; neighbours 3 Mn at 1.92–1.98 Å, 1 Mg at 2.04 Å
O ×1 at 0.3355 0.8103 0.9118; neighbours 3 Mn at 1.93–1.96 Å, 1 Mg at 2.11 Å
O ×1 at 0.1196 0.9718 0.2197; neighbours 2 Mn at 1.86 Å, 1 Mg at 1.92 Å
O ×1 at 0.1353 0.2928 0.9007; neighbours 3 Mn at 1.78–2.05 Å
F ×1 at 0.8435 0.6978 0.0677; neighbours 1 Mg at 1.91 Å, 2 Mn at 1.98–2.21 Å
F ×1 at 0.1623 0.6342 0.5930; neighbours 3 Mn at 1.98–2.34 Å
Volume 196.7 Å³ per formula unit, formation energy -941 kcal/mol

### MgMn6O6F6
Space group P1 (No. 1), 19 atoms in the conventional cell
Cell: a = 4.816 Å, b = 4.945 Å, c = 9.081 Å, α = 85.85 °, β = 89.01 °, γ = 88.54 °
Mg ×1 at 0.4977 0.9956 0.8265; neighbours 3 F at 1.89–1.97 Å, 3 O at 1.94–2.09 Å
Mn ×1 at 0.9651 0.9218 0.0157; neighbours 3 F at 2.05–2.34 Å, 3 O at 2.10–2.17 Å
Mn ×1 at 0.0237 0.0415 0.3264; neighbours 3 O at 1.89–1.94 Å, 3 F at 2.09–2.29 Å
Mn ×1 at 0.0263 0.0178 0.6502; neighbours 3 O at 1.81–2.09 Å, 3 F at 1.91–2.20 Å
Mn ×1 at 0.4386 0.5054 0.8307; neighbours 3 O at 1.82–1.93 Å, 3 F at 2.01–2.32 Å
Mn ×1 at 0.5266 0.4575 0.1656; neighbours 3 O at 1.84–2.01 Å, 3 F at 2.01–2.33 Å
Mn ×1 at 0.4571 0.5221 0.4890; neighbours 3 O at 2.08–2.12 Å, 3 F at 2.20–2.38 Å
O ×1 at 0.1697 0.8422 0.4966; neighbours 3 Mn at 1.81–2.08 Å
O ×1 at 0.1605 0.7927 0.8140; neighbours 3 Mn at 1.90–2.17 Å, 1 Mg at 1.94 Å
O ×1 at 0.3382 0.2814 0.3213; neighbours 3 Mn at 1.84–2.10 Å
O ×1 at 0.3356 0.2946 0.6859; neighbours 3 Mn at 1.82–2.12 Å, 1 Mg at 2.03 Å
O ×1 at 0.6233 0.6813 0.9786; neighbours 3 Mn at 1.90–2.10 Å, 1 Mg at 2.09 Å
O ×1 at 0.8383 0.2121 0.1619; neighbours 3 Mn at 1.89–2.10 Å
F ×1 at 0.2223 0.7418 0.1728; neighbours 3 Mn at 2.01–2.29 Å
F ×1 at 0.3429 0.2088 0.9843; neighbours 1 Mg at 1.97 Å, 3 Mn at 2.01–2.34 Å
F ×1 at 0.7264 0.7422 0.3263; neighbours 3 Mn at 2.09–2.33 Å
F ×1 at 0.6557 0.7663 0.6753; neighbours 1 Mg at 1.97 Å, 3 Mn at 2.12–2.38 Å
F ×1 at 0.8326 0.2528 0.5077; neighbours 3 Mn at 1.91–2.22 Å
F ×1 at 0.8192 0.2081 0.8212; neighbours 1 Mg at 1.89 Å, 3 Mn at 2.10–2.32 Å
Volume 215.6 Å³ per formula unit, formation energy -1044 kcal/mol